Relaxed crystal structures (calculated, from a machine-learned potential, ±0.05 eV per atom)

Ba2Zr6BCl17
Space group I4/m (No. 87), 52 atoms in the conventional cell
Cell: a = 11.388 Å, c = 9.862 Å
Ba ×4 at 0.5000 0.0000 0.2500; neighbours 12 Cl at 3.11–3.76 Å
Zr ×4 at 0.0000 0.0000 0.2339; neighbours 1 B at 2.31 Å, 5 Cl at 2.56–2.62 Å
Zr ×8 at 0.0711 0.1874 0.0000; neighbours 1 B at 2.28 Å, 5 Cl at 2.54–2.65 Å
B ×2 at 0.0000 0.0000 0.0000; neighbours 6 Zr at 2.28–2.31 Å
Cl ×8 at 0.2132 0.3710 0.5000; neighbours 2 Zr at 2.54 Å, 2 Ba at 3.76 Å
Cl ×8 at 0.5907 0.1400 0.0000; neighbours 1 Zr at 2.65 Å, 2 Ba at 3.11 Å
Cl ×16 at 0.4218 0.2901 0.2444; neighbours 2 Zr at 2.54–2.56 Å, 1 Ba at 3.42 Å
Cl ×2 at 0.0000 0.0000 0.5000; neighbours 2 Zr at 2.62 Å
Volume 639.5 Å³ per formula unit, formation energy -57.96 eV per formula unit

---

Ag2Cr3TaS8
Space group P222_1 (No. 17), 28 atoms in the conventional cell
Cell: a = 7.296 Å, b = 10.066 Å, c = 7.229 Å
Ta ×2 at 0.4629 0.5000 0.0000; neighbours 6 S at 2.36–2.61 Å
Cr ×4 at 0.7544 0.2467 0.2533; neighbours 6 S at 2.36–2.49 Å
Cr ×2 at 0.9980 0.0000 0.0000; neighbours 6 S at 2.40 Å
Ag ×2 at 0.0000 0.3569 0.7500; neighbours 4 S at 2.40–2.47 Å
Ag ×2 at 0.5000 0.1145 0.7500; neighbours 4 S at 2.43–2.49 Å
S ×4 at 0.7821 0.9870 0.7480; neighbours 3 Cr at 2.36–2.41 Å, 1 Ag at 2.43 Å
S ×4 at 0.7315 0.4933 0.2392; neighbours 2 Ta at 2.36–2.61 Å, 1 Ag at 2.47 Å, 1 Cr at 2.49 Å
S ×4 at 0.9976 0.2367 0.0360; neighbours 3 Cr at 2.37–2.40 Å, 1 Ag at 2.40 Å
S ×4 at 0.5043 0.7379 0.9737; neighbours 1 Ta at 2.42 Å, 2 Cr at 2.46–2.47 Å, 1 Ag at 2.49 Å
Volume 265.4 Å³ per formula unit, formation energy -10.90 eV per formula unit

---

ZnH16C6N4S2Cl2
Space group C2/c (No. 15), 124 atoms in the conventional cell
Cell: a = 12.915 Å, b = 8.863 Å, c = 12.281 Å, β = 106.19 °
Zn ×4 at 0.0000 0.1462 0.7500; neighbours 2 Cl at 2.29 Å, 2 S at 2.34 Å
H ×8 at 0.2358 0.6167 0.3410; neighbours 1 N at 1.01 Å
H ×8 at 0.9766 0.2318 0.5296; neighbours 1 N at 1.01 Å
H ×8 at 0.1762 0.4267 0.5057; neighbours 1 C at 1.09 Å
H ×8 at 0.2236 0.3229 0.4056; neighbours 1 C at 1.09 Å
H ×8 at 0.1129 0.4487 0.3582; neighbours 1 C at 1.09 Å
H ×8 at 0.7959 0.3476 0.3526; neighbours 1 C at 1.09 Å
H ×8 at 0.8774 0.2254 0.2964; neighbours 1 C at 1.09 Å
H ×8 at 0.9340 0.3877 0.3760; neighbours 1 C at 1.09 Å
C ×8 at 0.3493 0.5924 0.4914; neighbours 2 N at 1.33 Å, 1 S at 1.73 Å
C ×8 at 0.1893 0.4300 0.4220; neighbours 3 H at 1.09 Å, 1 N at 1.45 Å
C ×8 at 0.8758 0.2971 0.3684; neighbours 3 H at 1.09 Å, 1 N at 1.45 Å
S ×8 at 0.3926 0.4854 0.6136; neighbours 1 C at 1.73 Å, 1 Zn at 2.34 Å
N ×8 at 0.2593 0.5550 0.4134; neighbours 1 H at 1.01 Å, 2 C at 1.33–1.45 Å
N ×8 at 0.9042 0.2119 0.4732; neighbours 1 H at 1.01 Å, 2 C at 1.33–1.45 Å
Cl ×8 at 0.1086 0.2997 0.6799; neighbours 1 Zn at 2.29 Å
Volume 337.5 Å³ per formula unit, formation energy -9.06 eV per formula unit

---

Ba4Ta2O9
Space group C2/c (No. 15), 60 atoms in the conventional cell
Cell: a = 10.167 Å, b = 5.998 Å, c = 16.067 Å, β = 90.58 °
Ba ×4 at 0.5000 0.5000 0.5000; neighbours 6 O at 2.55–2.60 Å
Ba ×4 at 0.5000 0.4838 0.2500; neighbours 12 O at 2.72–3.23 Å
Ba ×8 at 0.6648 0.0158 0.6130; neighbours 10 O at 2.61–3.55 Å
Ta ×8 at 0.6687 0.0151 0.8311; neighbours 6 O at 1.89–2.25 Å
O ×4 at 0.5000 0.9776 0.7500; neighbours 2 Ta at 2.15 Å, 4 Ba at 2.77–3.23 Å
O ×8 at 0.5705 0.2511 0.8801; neighbours 1 Ta at 1.91 Å, 4 Ba at 2.55–3.13 Å
O ×8 at 0.6138 0.2073 0.4060; neighbours 1 Ta at 1.89 Å, 5 Ba at 2.60–3.55 Å
O ×8 at 0.1712 0.9191 0.1134; neighbours 1 Ta at 1.89 Å, 4 Ba at 2.55–3.39 Å
O ×8 at 0.2409 0.7779 0.7427; neighbours 2 Ta at 2.07–2.25 Å, 4 Ba at 2.72–3.07 Å
Volume 245.0 Å³ per formula unit, formation energy -48.91 eV per formula unit